Crystal structures (computed, from a machine-learned potential, ±0.03 eV/atom)

Ba9Mg5La3Nb7O36
Space group Pmm2 (No. 25), 60 atoms in the conventional cell
Cell: a = 5.706 Å, b = 17.134 Å, c = 8.123 Å
Ba ×1 at 0.5000 0.0000 0.2579
Ba ×2 at 0.0000 0.1707 0.7425
Ba ×2 at 0.0000 0.1703 0.2568
Ba ×2 at 0.5000 0.3369 0.7509
Ba ×1 at 0.0000 0.5000 0.2512
Ba ×1 at 0.5000 0.0000 0.7445
La ×2 at 0.5000 0.3312 0.2817
La ×1 at 0.0000 0.5000 0.7853
Mg ×2 at 0.5000 0.1658 0.5025
Mg ×2 at 0.0000 0.3349 0.0022
Mg ×1 at 0.5000 0.5000 0.4996
Nb ×1 at 0.0000 0.0000 0.9992
Nb ×1 at 0.0000 0.0000 0.4978
Nb ×2 at 0.5000 0.1748 0.0013
Nb ×2 at 0.0000 0.3372 0.4988
Nb ×1 at 0.5000 0.5000 0.0023
O ×4 at 0.2409 0.0809 0.5034
O ×1 at 0.0000 0.0000 0.7572
O ×4 at 0.7439 0.2497 0.0028
O ×4 at 0.7548 0.0815 0.0042
O ×2 at 0.5000 0.1649 0.7629
O ×2 at 0.5000 0.1698 0.2430
O ×4 at 0.2536 0.4139 0.4846
O ×4 at 0.2525 0.2558 0.4904
O ×2 at 0.0000 0.3418 0.7390
O ×2 at 0.0000 0.3342 0.2525
O ×4 at 0.7514 0.5792 0.9890
O ×1 at 0.5000 0.5000 0.7511
O ×1 at 0.5000 0.5000 0.2391
O ×1 at 0.0000 0.0000 0.2499
Volume 794.1 Å³ per formula unit, formation energy -3.287 eV/atom

Ho2B4O9
Space group C2/c (No. 15), 300 atoms in the conventional cell
Cell: a = 24.992 Å, b = 4.371 Å, c = 24.653 Å, β = 99.96 °
Ho ×8 at 0.2155 0.7963 0.6292
Ho ×8 at 0.1531 0.2299 0.9624
Ho ×8 at 0.0115 0.6697 0.1786
Ho ×8 at 0.3589 0.8270 0.7075
Ho ×8 at 0.0652 0.7915 0.5730
B ×8 at 0.2487 0.3410 0.7183
B ×8 at 0.2421 0.7225 0.0387
B ×8 at 0.1957 0.8508 0.8664
B ×8 at 0.4711 0.6874 0.5657
B ×8 at 0.0917 0.1299 0.3768
B ×8 at 0.0526 0.8209 0.7755
B ×8 at 0.3543 0.8071 0.8372
B ×8 at 0.3533 0.7726 0.9413
B ×8 at 0.0992 0.1720 0.1923
B ×8 at 0.0719 0.7007 0.9698
O ×8 at 0.0972 0.2911 0.2470
O ×8 at 0.2705 0.5163 0.0813
O ×8 at 0.3020 0.9655 0.1351
O ×8 at 0.3574 0.4967 0.1356
O ×8 at 0.4380 0.8784 0.5204
O ×8 at 0.3812 0.6515 0.7984
O ×8 at 0.0518 0.8566 0.2742
O ×8 at 0.1085 0.7026 0.9281
O ×8 at 0.3946 0.6388 0.9839
O ×8 at 0.2220 0.5645 0.9856
O ×8 at 0.0457 0.1745 0.1600
O ×8 at 0.3012 0.6090 0.9448
O ×8 at 0.4387 0.3540 0.1109
O ×8 at 0.3482 0.9067 0.4446
O ×8 at 0.4343 0.8176 0.1686
O ×8 at 0.2868 0.5031 0.1860
O ×8 at 0.2270 0.5601 0.7546
O ×8 at 0.4772 0.8157 0.9133
O ×8 at 0.1294 0.8357 0.1093
O ×8 at 0.0233 0.1219 0.4559
O ×8 at 0.1362 0.6423 0.6632
O ×4 at 0.5000 0.1764 0.7500
O ×8 at 0.2952 0.2431 0.3276
Volume 132.6 Å³ per formula unit, formation energy -3.213 eV/atom

Crystal structures (±5 kJ/mol per atom)

BaSrEuNbO6
Space group P-1 (No. 2), 20 atoms in the conventional cell
Cell: a = 5.931 Å, b = 5.937 Å, c = 8.378 Å, α = 89.63 °, β = 89.66 °, γ = 89.70 °
Ba ×2; neighbours 12 O at 2.68–3.54 Å
Sr ×2; neighbours 10 O at 2.55–3.38 Å
Eu ×1; neighbours 6 O at 2.27–2.29 Å
Eu ×1; neighbours 6 O at 2.27–2.30 Å
Nb ×1; neighbours 6 O at 1.99 Å
Nb ×1; neighbours 6 O at 1.98–2.01 Å
O ×2; neighbours 1 Nb at 2.00 Å, 1 Eu at 2.29 Å, 2 Sr at 2.58–3.09 Å, 2 Ba at 2.83–3.48 Å
O ×2; neighbours 1 Nb at 1.98 Å, 1 Eu at 2.27 Å, 2 Ba at 2.69–2.90 Å, 2 Sr at 2.92–3.37 Å
O ×2; neighbours 1 Nb at 1.99 Å, 1 Eu at 2.27 Å, 2 Ba at 2.68–2.95 Å, 2 Sr at 2.89–3.38 Å
O ×2; neighbours 1 Nb at 2.01 Å, 1 Eu at 2.30 Å, 2 Sr at 2.57–2.98 Å, 2 Ba at 2.88–3.54 Å
O ×2; neighbours 1 Nb at 2.00 Å, 1 Eu at 2.29 Å, 1 Sr at 2.55 Å, 2 Ba at 2.97–3.05 Å
O ×2; neighbours 1 Nb at 1.99 Å, 1 Eu at 2.28 Å, 1 Sr at 2.60 Å, 2 Ba at 2.68–3.30 Å
Volume 147.5 Å³ per formula unit, formation energy -3161 kJ/mol

---

Li2FeBO4
Space group Pnma (No. 62), 32 atoms in the conventional cell
Cell: a = 10.319 Å, b = 5.760 Å, c = 4.890 Å
Li ×8; neighbours 4 O at 1.86–1.97 Å
Fe ×4; neighbours 4 O at 1.87–1.93 Å
B ×4; neighbours 4 O at 1.48–1.51 Å
O ×8; neighbours 1 B at 1.48 Å, 1 Fe at 1.89 Å, 2 Li at 1.93–1.97 Å
O ×4; neighbours 1 B at 1.50 Å, 2 Li at 1.86 Å, 1 Fe at 1.87 Å
O ×4; neighbours 1 B at 1.51 Å, 2 Li at 1.91 Å, 1 Fe at 1.93 Å
Volume 72.7 Å³ per formula unit, formation energy -1718 kJ/mol

---

MgAg2
Space group Cmcm (No. 63), 12 atoms in the conventional cell
Cell: a = 8.829 Å, b = 4.915 Å, c = 4.790 Å
Mg ×4; neighbours 10 Ag at 2.81–2.95 Å, 2 Mg at 3.12 Å
Ag ×8; neighbours 5 Mg at 2.81–2.95 Å, 7 Ag at 2.87–3.05 Å
Volume 52.0 Å³ per formula unit, formation energy -42 kJ/mol

---

Li4Mn2P3O12
Space group P-1 (No. 2), 42 atoms in the conventional cell
Cell: a = 8.207 Å, b = 8.314 Å, c = 9.091 Å, α = 63.12 °, β = 89.05 °, γ = 61.04 °
Li ×2; neighbours 3 O at 1.86–1.90 Å
Li ×2; neighbours 4 O at 1.87–2.05 Å
Li ×2; neighbours 4 O at 1.91–2.07 Å
Li ×2; neighbours 4 O at 1.89–2.09 Å
Mn ×2; neighbours 6 O at 1.90–2.22 Å
Mn ×2; neighbours 6 O at 2.06–2.27 Å
P ×2; neighbours 4 O at 1.51–1.57 Å
P ×2; neighbours 4 O at 1.51–1.59 Å
P ×2; neighbours 4 O at 1.49–1.56 Å
O ×2; neighbours 1 P at 1.59 Å, 2 Li at 1.95–2.07 Å, 1 Mn at 1.97 Å
O ×2; neighbours 1 P at 1.56 Å, 2 Li at 1.90–2.05 Å, 1 Mn at 2.22 Å
O ×2; neighbours 1 P at 1.57 Å, 1 Mn at 1.91 Å, 1 Li at 1.95 Å
O ×2; neighbours 1 P at 1.55 Å, 1 Li at 1.90 Å, 1 Mn at 1.94 Å
O ×2; neighbours 1 P at 1.51 Å, 1 Li at 1.87 Å, 1 Mn at 2.21 Å
O ×2; neighbours 1 P at 1.51 Å, 1 Li at 1.89 Å, 1 Mn at 2.23 Å
O ×2; neighbours 1 P at 1.52 Å, 1 Li at 1.86 Å, 1 Mn at 2.22 Å
O ×2; neighbours 1 P at 1.54 Å, 2 Li at 1.97–2.09 Å, 1 Mn at 2.18 Å
O ×2; neighbours 1 P at 1.56 Å, 1 Mn at 1.90 Å, 1 Li at 1.94 Å
O ×2; neighbours 1 P at 1.49 Å, 1 Mn at 2.06 Å
O ×2; neighbours 1 P at 1.54 Å, 2 Li at 1.91–2.04 Å, 1 Mn at 2.27 Å
O ×2; neighbours 1 P at 1.51 Å, 1 Li at 2.09 Å, 1 Mn at 2.12 Å
Volume 233.8 Å³ per formula unit, formation energy -5134 kJ/mol